## Li5V6O5F19 polymorphs (computed, machine-learned potential, ±5 kcal/mol)

a) P1, 428.7 Å³ per formula unit, energy above the lowest 17.1 kcal/mol; a = 5.150 Å, b = 5.350 Å, c = 15.732 Å, α = 81.6 °, β = 89.0 °, γ = 89.1 °
   Li: 3 to 5 F at 1.77–2.36 Å, 0 to 1 O at 2.13–2.26 Å
   V: 1 to 2 O at 1.60–2.40 Å, 4 to 5 F at 1.76–2.15 Å
   O: 2 V at 1.60–2.40 Å, 0 to 1 Li at 2.13–2.26 Å
   F: 1 to 2 V at 1.76–2.15 Å, 0 to 2 Li at 1.77–2.36 Å

b) P1, 434.9 Å³ per formula unit, energy above the lowest 5.5 kcal/mol; a = 5.200 Å, b = 5.266 Å, c = 16.090 Å, α = 80.8 °, β = 89.7 °, γ = 89.8 °
   Li: 4 to 5 F at 1.83–2.25 Å, 0 to 1 O at 2.16 Å
   V: 1 to 2 O at 1.61–2.22 Å, 4 to 5 F at 1.76–2.10 Å
   O: 2 V at 1.61–2.22 Å, 0 to 1 Li at 2.16 Å
   F: 1 to 2 V at 1.76–2.10 Å, 0 to 2 Li at 1.83–2.25 Å

c) P1, 406.6 Å³ per formula unit, energy above the lowest 28.8 kcal/mol; a = 4.892 Å, b = 5.377 Å, c = 15.519 Å, α = 85.0 °, β = 89.2 °, γ = 89.3 °
   Li: 3 to 5 F at 1.76–2.15 Å, 0 to 2 O at 2.15–2.42 Å
   V: 1 to 2 O at 1.61–2.33 Å, 4 to 5 F at 1.72–2.13 Å
   O: 2 V at 1.61–2.33 Å, 0 to 2 Li at 2.15–2.42 Å
   F: 1 to 2 V at 1.72–2.13 Å, 0 to 3 Li at 1.76–2.15 Å

d) P1, 398.0 Å³ per formula unit, energy above the lowest 8.0 kcal/mol; a = 7.217 Å, b = 7.278 Å, c = 15.644 Å, α = 83.4 °, β = 80.1 °, γ = 80.9 °
   Li: 3 to 5 F at 1.79–2.26 Å, 0 to 2 O at 2.09–2.37 Å
   V: 1 to 2 O at 1.61–2.33 Å, 4 to 5 F at 1.69–2.22 Å
   O: 2 V at 1.61–2.33 Å, 0 to 1 Li at 2.09–2.37 Å
   F: 1 to 2 V at 1.69–2.22 Å, 0 to 2 Li at 1.79–2.26 Å

e) P1, 392.5 Å³ per formula unit, energy above the lowest 0.1 kcal/mol; a = 4.641 Å, b = 5.448 Å, c = 15.758 Å, α = 80.4 °, β = 87.8 °, γ = 89.8 °
   Li: 4 to 5 F at 1.82–2.29 Å, 0 to 1 O at 2.19–2.22 Å
   V: 1 to 2 O at 1.64–2.02 Å, 4 to 5 F at 1.69–2.14 Å
   O: 2 V at 1.64–2.02 Å, 0 to 1 Li at 2.19–2.22 Å
   F: 1 to 2 V at 1.69–2.14 Å, 0 to 2 Li at 1.82–2.29 Å

f) P1, 391.0 Å³ per formula unit, energy above the lowest 0.0 kcal/mol; a = 4.661 Å, b = 5.496 Å, c = 15.301 Å, α = 93.9 °, β = 90.4 °, γ = 90.9 °
   Li: 4 to 6 F at 1.81–2.18 Å, 0 to 2 O at 2.11–2.25 Å
   V: 1 to 2 O at 1.57–2.40 Å, 4 to 5 F at 1.72–2.16 Å
   O: 2 V at 1.57–2.40 Å, 0 to 1 Li at 2.11–2.25 Å
   F: 1 to 2 V at 1.72–2.16 Å, 0 to 2 Li at 1.81–2.18 Å